Crystal structures (calculated, ±0.7 kcal/mol per atom)

CdC3NO6
Space group Pna2_1 (No. 33), 44 atoms in the conventional cell
Cell: a = 6.665 Å, b = 10.759 Å, c = 9.415 Å
Cd ×4 at 0.5498 0.5095 0.9574
C ×4 at 0.4744 0.8086 0.1178
C ×4 at 0.5232 0.5063 0.7299
C ×4 at 0.0541 0.3475 0.9870
N ×4 at 0.3632 0.1675 0.2806
O ×4 at 0.3842 0.7679 0.0227
O ×4 at 0.5664 0.8495 0.2107
O ×4 at 0.6307 0.5703 0.6484
O ×4 at 0.3863 0.4362 0.6770
O ×4 at 0.9689 0.4410 0.9981
O ×4 at 0.1385 0.2540 0.9735
Volume 168.8 Å³ per formula unit, formation energy -165 kcal/mol

CdC2N4O4
Space group P2_1 (No. 4), 22 atoms in the conventional cell
Cell: a = 7.780 Å, b = 6.075 Å, c = 10.497 Å, β = 91.06 °
Cd ×2 at 0.7247 0.9898 0.7515
C ×2 at 0.6478 0.5752 0.4590
C ×2 at 0.6498 0.4268 0.0430
N ×2 at 0.9814 0.0734 0.4012
N ×2 at 0.9887 0.9291 0.1009
N ×2 at 0.8585 0.1602 0.4102
N ×2 at 0.8656 0.8411 0.0942
O ×2 at 0.5663 0.4915 0.5368
O ×2 at 0.5636 0.5123 0.9663
O ×2 at 0.7297 0.6588 0.3815
O ×2 at 0.7363 0.3415 0.1194
Volume 248.0 Å³ per formula unit, formation energy -178 kcal/mol

CdRe2C6N12O14
Space group P2_1/c (No. 14), 70 atoms in the conventional cell
Cell: a = 9.726 Å, b = 9.844 Å, c = 15.039 Å, β = 128.85 °
Cd ×2 at 0.0000 0.0000 0.5000
Re ×4 at 0.2630 0.3140 0.8460
C ×4 at 0.8194 0.1539 0.5821
C ×4 at 0.5941 0.5839 0.8133
C ×4 at 0.9863 0.6789 0.5572
N ×4 at 0.0303 0.6211 0.6545
N ×4 at 0.7144 0.2272 0.5950
N ×4 at 0.5767 0.1255 0.7618
N ×4 at 0.9433 0.5484 0.5605
N ×4 at 0.5464 0.7164 0.8026
N ×4 at 0.7185 0.2407 0.0119
O ×4 at 0.9181 0.0605 0.6084
O ×4 at 0.9908 0.7688 0.5053
O ×4 at 0.3913 0.4523 0.8682
O ×4 at 0.2699 0.2912 0.9634
O ×4 at 0.3414 0.1701 0.8256
O ×4 at 0.2976 0.9950 0.6435
O ×4 at 0.0474 0.3391 0.7252
Volume 560.7 Å³ per formula unit, formation energy -41 kcal/mol

CdRe2C2N4O10
Space group P2_1/c (No. 14), 76 atoms in the conventional cell
Cell: a = 14.416 Å, b = 10.003 Å, c = 8.523 Å, β = 92.92 °
Cd ×4 at 0.2340 0.0796 0.8221
Re ×4 at 0.3918 0.3097 0.6738
Re ×4 at 0.1494 0.4483 0.8851
C ×4 at 0.3251 0.8102 0.7290
C ×4 at 0.9023 0.1078 0.9814
N ×4 at 0.3730 0.7071 0.6679
N ×4 at 0.8670 0.2723 0.4301
N ×4 at 0.3617 0.8177 0.5849
N ×4 at 0.9550 0.2000 0.9086
O ×4 at 0.3595 0.1424 0.6970
O ×4 at 0.1779 0.2884 0.8212
O ×4 at 0.0366 0.4832 0.8259
O ×4 at 0.3106 0.3923 0.5486
O ×4 at 0.7836 0.0655 0.7029
O ×4 at 0.4989 0.8188 0.8955
O ×4 at 0.2810 0.8581 0.8309
O ×4 at 0.3930 0.3839 0.8545
O ×4 at 0.1631 0.0384 0.5887
O ×4 at 0.1058 0.5016 0.4562
Volume 306.8 Å³ per formula unit, formation energy -281 kcal/mol